Crystal structures (computed, ±4 kJ/mol per atom)

### Tl5NO5
Space group P1 (No. 1), 11 atoms in the conventional cell
Cell: a = 3.442 Å, b = 5.447 Å, c = 11.815 Å, α = 94.51 °, β = 92.59 °, γ = 90.72 °
Tl ×1 at 0.6225 0.6834 0.9917; neighbours 3 O at 2.27–2.54 Å
Tl ×1 at 0.1670 0.7396 0.2893; neighbours 2 O at 2.52 Å
Tl ×1 at 0.1479 0.2131 0.1223; neighbours 3 O at 2.38–2.44 Å
Tl ×1 at 0.1695 0.6199 0.6686; neighbours 3 O at 2.43–2.84 Å
Tl ×1 at 0.6052 0.1625 0.8287; neighbours 2 O at 2.38–2.40 Å
N ×1 at 0.7988 0.1348 0.4721; neighbours 2 O at 1.20–1.35 Å
O ×1 at 0.6279 0.3427 0.4404; neighbours 1 N at 1.35 Å, 1 O at 1.42 Å
O ×1 at 0.6481 0.9124 0.1612; neighbours 5 Tl at 2.27–2.53 Å
O ×1 at 0.9588 0.1474 0.5646; neighbours 1 N at 1.20 Å, 1 Tl at 2.84 Å
O ×1 at 0.1155 0.9953 0.9398; neighbours 5 Tl at 2.38–2.54 Å
O ×1 at 0.6558 0.5490 0.5213; neighbours 1 O at 1.42 Å, 2 Tl at 2.43–2.48 Å
Volume 220.6 Å³ per formula unit, formation energy -338 kJ/mol

### TlNO3
Space group Pnma (No. 62), 40 atoms in the conventional cell
Cell: a = 12.135 Å, b = 7.872 Å, c = 6.169 Å
Tl ×8 at 0.6255 0.4956 0.2913; neighbours 8 O at 2.88–3.04 Å
N ×4 at 0.1391 0.7500 0.6634; neighbours 3 O at 1.24–1.27 Å
N ×4 at 0.1092 0.2500 0.7364; neighbours 3 O at 1.24–1.27 Å
O ×4 at 0.6728 0.7500 0.6464; neighbours 1 N at 1.24 Å, 2 Tl at 3.02 Å
O ×4 at 0.5392 0.7500 0.8820; neighbours 1 N at 1.24 Å, 2 Tl at 2.98 Å
O ×8 at 0.6432 0.3882 0.8351; neighbours 1 N at 1.24 Å, 2 Tl at 2.95–2.96 Å
O ×4 at 0.5382 0.2500 0.6127; neighbours 1 N at 1.27 Å, 4 Tl at 2.88–2.97 Å
O ×4 at 0.7090 0.7500 0.9897; neighbours 1 N at 1.27 Å, 4 Tl at 2.92–3.04 Å
Volume 73.7 Å³ per formula unit, formation energy -251 kJ/mol

### TlNO2
Space group P1 (No. 1), 4 atoms in the conventional cell
Cell: a = 3.489 Å, b = 4.396 Å, c = 4.416 Å, α = 80.21 °, β = 86.89 °, γ = 86.90 °
Tl ×1 at 0.9803 0.9477 0.0523; neighbours 7 O at 2.80–3.11 Å
N ×1 at 0.5049 0.4370 0.5622; neighbours 2 O at 1.26 Å
O ×1 at 0.4447 0.4073 0.2908; neighbours 1 N at 1.26 Å, 4 Tl at 2.88–3.11 Å
O ×1 at 0.5701 0.7079 0.5947; neighbours 1 N at 1.26 Å, 3 Tl at 2.80–3.08 Å
Volume 66.6 Å³ per formula unit, formation energy -132 kJ/mol

### TlNO3
Space group Pnma (No. 62), 40 atoms in the conventional cell
Cell: a = 11.881 Å, b = 7.710 Å, c = 6.803 Å
Tl ×8 at 0.3858 0.9937 0.6861; neighbours 6 O at 2.75–3.13 Å
N ×4 at 0.1432 0.2500 0.7244; neighbours 3 O at 1.24 Å
N ×4 at 0.3709 0.2500 0.1014; neighbours 2 O at 1.21–1.33 Å
O ×8 at 0.1125 0.3914 0.7986; neighbours 1 N at 1.26 Å, 2 Tl at 2.75–2.84 Å
O ×4 at 0.2053 0.2500 0.5774; neighbours 1 N at 1.24 Å, 2 Tl at 3.01 Å
O ×4 at 0.4679 0.2500 0.0489; neighbours 1 N at 1.21 Å, 2 Tl at 3.13 Å
O ×4 at 0.4487 0.2500 0.4175; neighbours 1 O at 1.42 Å, 4 Tl at 2.79–2.81 Å
O ×4 at 0.3523 0.2500 0.2940; neighbours 1 N at 1.33 Å, 1 O at 1.42 Å
Volume 77.9 Å³ per formula unit, formation energy -144 kJ/mol

### TlNO2
Space group P3_121 (No. 152), 12 atoms in the conventional cell
Cell: a = 5.542 Å, c = 7.309 Å
Tl ×3 at 0.7009 0.7009 0.0000; neighbours 6 O at 2.81–3.11 Å
N ×3 at 0.0000 0.3095 0.1667; neighbours 2 O at 1.26 Å
O ×6 at 0.5049 0.6315 0.3817; neighbours 1 N at 1.26 Å, 3 Tl at 2.81–3.11 Å
Volume 64.8 Å³ per formula unit, formation energy -135 kJ/mol

### TmN3O9
Space group P2_1/c (No. 14), 52 atoms in the conventional cell
Cell: a = 10.911 Å, b = 6.046 Å, c = 9.474 Å, β = 92.71 °
Tm ×4 at 0.7651 0.3207 0.2903; neighbours 10 O at 2.30–2.69 Å
N ×4 at 0.0080 0.6130 0.1714; neighbours 3 O at 1.23–1.26 Å
N ×4 at 0.2875 0.2699 0.1953; neighbours 3 O at 1.24–1.26 Å
N ×4 at 0.6175 0.2846 0.5313; neighbours 3 O at 1.22–1.30 Å
O ×4 at 0.0782 0.5696 0.2771; neighbours 1 N at 1.26 Å, 1 Tm at 2.40 Å
O ×4 at 0.0484 0.7406 0.0805; neighbours 1 N at 1.25 Å, 1 Tm at 2.38 Å
O ×4 at 0.9038 0.5351 0.1571; neighbours 1 N at 1.23 Å, 1 Tm at 2.40 Å
O ×4 at 0.2199 0.1782 0.1017; neighbours 1 N at 1.26 Å, 1 Tm at 2.39 Å
O ×4 at 0.3133 0.4689 0.1883; neighbours 1 N at 1.24 Å, 1 Tm at 2.30 Å
O ×4 at 0.3300 0.1538 0.2947; neighbours 1 N at 1.25 Å, 1 Tm at 2.39 Å
O ×4 at 0.7358 0.2670 0.5457; neighbours 1 N at 1.30 Å, 2 Tm at 2.38–2.48 Å
O ×4 at 0.5759 0.3447 0.4136; neighbours 1 N at 1.24 Å, 1 Tm at 2.42 Å
O ×4 at 0.5569 0.2402 0.6320; neighbours 1 N at 1.22 Å, 1 Tm at 2.69 Å
Volume 156.1 Å³ per formula unit, formation energy -1257 kJ/mol

### UN2O7
Space group Pbcn (No. 60), 40 atoms in the conventional cell
Cell: a = 5.060 Å, b = 9.499 Å, c = 14.122 Å
U ×4 at 0.5000 0.0000 0.5000; neighbours 6 O at 1.76–2.49 Å, 2 N at 2.45 Å
N ×8 at 0.4079 0.4712 0.4080; neighbours 2 O at 1.24 Å, 1 U at 2.45 Å
O ×8 at 0.3573 0.4650 0.1163; neighbours 1 N at 1.24 Å, 1 U at 2.46 Å
O ×8 at 0.0048 0.3194 0.9711; neighbours 1 U at 1.76 Å
O ×8 at 0.2318 0.4491 0.3485; neighbours 1 N at 1.24 Å, 1 U at 2.49 Å
O ×4 at 0.0000 0.2057 0.2500
Volume 169.7 Å³ per formula unit, formation energy -923 kJ/mol

### U3NO23
Space group P1 (No. 1), 54 atoms in the conventional cell
Cell: a = 9.189 Å, b = 9.610 Å, c = 11.001 Å, α = 79.96 °, β = 69.08 °, γ = 89.38 °
U ×1 at 0.4456 0.2278 0.5135; neighbours 6 O at 1.78–2.47 Å
U ×1 at 0.5015 0.8883 0.4527; neighbours 7 O at 1.78–2.64 Å
U ×1 at 0.1686 0.0051 0.8639; neighbours 9 O at 1.77–3.07 Å
U ×1 at 0.7863 0.9099 0.0780; neighbours 9 O at 1.77–3.21 Å
U ×1 at 0.0608 0.3448 0.6476; neighbours 8 O at 1.77–3.26 Å
U ×1 at 0.8124 0.6553 0.3902; neighbours 7 O at 1.77–2.53 Å
N ×1 at 0.2512 0.3629 0.9600; neighbours 3 O at 1.20–1.25 Å
N ×1 at 0.8956 0.6041 0.0765; neighbours 3 O at 1.20–1.30 Å
O ×1 at 0.3621 0.0982 0.4438; neighbours 2 U at 1.87–2.38 Å
O ×1 at 0.5960 0.0232 0.5098; neighbours 2 U at 1.88–2.39 Å
O ×1 at 0.5403 0.3126 0.5992; neighbours 1 U at 1.78 Å
O ×1 at 0.3691 0.7874 0.4126; neighbours 1 U at 1.78 Å
O ×1 at 0.9931 0.9308 0.8519; neighbours 2 U at 1.83–2.51 Å
O ×1 at 0.9762 0.9711 0.0817; neighbours 2 U at 1.86–2.38 Å
O ×1 at 0.3403 0.0432 0.8926; neighbours 1 U at 1.77 Å
O ×1 at 0.6104 0.8827 0.0520; neighbours 1 U at 1.77 Å
O ×1 at 0.9801 0.2129 0.5930; neighbours 1 U at 1.77 Å
O ×1 at 0.9322 0.7980 0.3906; neighbours 1 U at 1.77 Å
O ×1 at 0.1139 0.4760 0.7217; neighbours 1 U at 1.77 Å
O ×1 at 0.7130 0.5050 0.3757; neighbours 1 U at 1.78 Å
O ×1 at 0.2290 0.1733 0.6980; neighbours 3 U at 2.13–2.38 Å
O ×1 at 0.6948 0.8151 0.2820; neighbours 3 U at 2.13–2.29 Å
O ×1 at 0.6364 0.8585 0.7635; neighbours 1 O at 1.21 Å
O ×1 at 0.2798 0.0548 0.2037; neighbours 1 O at 1.21 Å
O ×1 at 0.2876 0.3722 0.4911; neighbours 2 U at 2.05–2.16 Å
O ×1 at 0.6065 0.7241 0.5324; neighbours 2 U at 2.07–2.16 Å
O ×1 at 0.9544 0.1944 0.8776; neighbours 1 O at 1.31 Å, 3 U at 2.54–3.21 Å
O ×1 at 0.2165 0.6745 0.2256; neighbours 1 O at 1.20 Å
O ×1 at 0.9348 0.1598 0.3113; neighbours 1 O at 1.21 Å
O ×1 at 0.0433 0.9033 0.5740; neighbours 1 O at 1.21 Å
O ×1 at 0.6304 0.2816 0.2818; neighbours 1 O at 1.29 Å, 1 U at 2.47 Å
O ×1 at 0.3118 0.8762 0.6850; neighbours 1 O at 1.41 Å, 2 U at 2.47–2.51 Å
O ×1 at 0.2281 0.7451 0.8858; neighbours 1 O at 1.30 Å, 1 U at 2.54 Å
O ×1 at 0.6447 0.0651 0.2290; neighbours 1 O at 1.39 Å, 2 U at 2.44–2.64 Å
O ×1 at 0.2710 0.7710 0.1340; neighbours 1 O at 1.20 Å
O ×1 at 0.8091 0.1460 0.9354; neighbours 1 O at 1.31 Å, 1 U at 2.49 Å
O ×1 at 0.8771 0.5067 0.5750; neighbours 1 O at 1.33 Å, 2 U at 2.52 Å
O ×1 at 0.0014 0.5037 0.4671; neighbours 1 O at 1.33 Å, 2 U at 2.50–2.53 Å
O ×1 at 0.7385 0.4344 0.8587; neighbours 1 O at 1.21 Å, 1 U at 3.26 Å
O ×1 at 0.4977 0.5063 0.1325; neighbours 1 O at 1.21 Å
O ×1 at 0.3664 0.3869 0.8541; neighbours 1 N at 1.25 Å
O ×1 at 0.9422 0.6756 0.1474; neighbours 1 N at 1.30 Å, 2 U at 2.48–2.80 Å
O ×1 at 0.1525 0.2686 0.9899; neighbours 1 N at 1.20 Å, 1 U at 3.07 Å
O ×1 at 0.9203 0.4817 0.0751; neighbours 1 N at 1.20 Å
O ×1 at 0.2521 0.4502 0.0315; neighbours 1 N at 1.25 Å
O ×1 at 0.8244 0.6751 0.0095; neighbours 1 N at 1.26 Å, 1 U at 2.48 Å
O ×1 at 0.2909 0.7384 0.7611; neighbours 2 O at 1.30–1.41 Å, 1 U at 3.02 Å
O ×1 at 0.6544 0.2109 0.1873; neighbours 2 O at 1.29–1.39 Å
O ×1 at 0.0050 0.7831 0.6313; neighbours 1 O at 1.21 Å
O ×1 at 0.0021 0.2695 0.3048; neighbours 1 O at 1.21 Å
O ×1 at 0.7013 0.9718 0.7494; neighbours 1 O at 1.21 Å
O ×1 at 0.3475 0.1697 0.1596; neighbours 1 O at 1.21 Å
O ×1 at 0.6836 0.5457 0.8346; neighbours 1 O at 1.21 Å
O ×1 at 0.5155 0.5674 0.2134; neighbours 1 O at 1.21 Å
Volume 446.0 Å³ per formula unit, formation energy -3318 kJ/mol